Crystal structures (computed, machine-learned potential, ±5 kJ/mol per atom)

Mg3Si4
Space group P1 (No. 1), 14 atoms in the conventional cell
Cell: a = 5.878 Å, b = 6.467 Å, c = 8.018 Å, α = 108.87 °, β = 106.62 °, γ = 94.12 °
Mg ×1 at 0.4274 0.1555 0.4892; neighbours 4 Si at 2.68–2.74 Å, 4 Mg at 3.00–3.42 Å
Mg ×1 at 0.0792 0.6134 0.3214; neighbours 6 Si at 2.70–3.14 Å, 2 Mg at 3.15–3.23 Å
Mg ×1 at 0.7838 0.6463 0.9380; neighbours 6 Si at 2.67–3.08 Å, 4 Mg at 3.15–3.37 Å
Mg ×1 at 0.2674 0.0409 0.0741; neighbours 5 Si at 2.63–3.00 Å, 4 Mg at 3.00–3.45 Å
Mg ×1 at 0.9591 0.0374 0.6088; neighbours 6 Si at 2.75–3.06 Å, 4 Mg at 3.22–3.28 Å
Mg ×1 at 0.6795 0.1173 0.9162; neighbours 7 Si at 2.65–3.11 Å, 6 Mg at 3.12–3.45 Å
Si ×1 at 0.7250 0.2717 0.3131; neighbours 3 Si at 2.36–2.49 Å, 4 Mg at 2.74–2.94 Å
Si ×1 at 0.5072 0.5012 0.1461; neighbours 3 Si at 2.38–2.51 Å, 3 Mg at 2.94–3.01 Å
Si ×1 at 0.2867 0.7446 0.7566; neighbours 3 Si at 2.41–2.47 Å, 5 Mg at 2.68–3.14 Å
Si ×1 at 0.3409 0.3972 0.7988; neighbours 3 Si at 2.33–2.51 Å, 4 Mg at 2.68–2.94 Å
Si ×1 at 0.9671 0.9986 0.2539; neighbours 1 Si at 2.36 Å, 6 Mg at 2.63–3.11 Å
Si ×1 at 0.8532 0.5786 0.6031; neighbours 3 Si at 2.39–2.47 Å, 3 Mg at 2.73–2.99 Å
Si ×1 at 0.5326 0.7837 0.5616; neighbours 2 Si at 2.39–2.47 Å, 4 Mg at 2.70–2.80 Å
Si ×1 at 0.0908 0.3668 0.9725; neighbours 2 Si at 2.33–2.38 Å, 5 Mg at 2.65–2.85 Å
Volume 135.9 Å³ per formula unit, formation energy 78 kJ/mol

Mg4Si7
Space group P1 (No. 1), 22 atoms in the conventional cell
Cell: a = 3.956 Å, b = 6.678 Å, c = 15.065 Å, α = 87.53 °, β = 84.33 °, γ = 89.44 °
Mg ×1 at 0.8735 0.0497 0.9563; neighbours 7 Si at 2.74–3.03 Å, 1 Mg at 3.19 Å
Mg ×1 at 0.2030 0.6397 0.4999; neighbours 4 Si at 2.63–2.99 Å, 8 Mg at 3.11–3.44 Å
Mg ×1 at 0.7747 0.8487 0.3354; neighbours 8 Si at 2.79–3.03 Å, 3 Mg at 3.38–3.44 Å
Mg ×1 at 0.6407 0.4533 0.6501; neighbours 8 Si at 2.77–3.12 Å, 5 Mg at 3.19–3.44 Å
Mg ×1 at 0.0440 0.4389 0.8296; neighbours 8 Si at 2.64–3.07 Å, 3 Mg at 3.19–3.41 Å
Mg ×1 at 0.8173 0.3766 0.1951; neighbours 10 Si at 2.78–3.06 Å, 1 Mg at 3.33 Å
Mg ×1 at 0.7242 0.3169 0.4170; neighbours 8 Si at 2.75–2.96 Å, 5 Mg at 3.18–3.41 Å
Mg ×1 at 0.6726 0.9488 0.5769; neighbours 8 Si at 2.82–2.97 Å, 4 Mg at 3.11–3.44 Å
Si ×1 at 0.3441 0.7270 0.9482; neighbours 3 Si at 2.38–2.42 Å, 3 Mg at 2.83–3.03 Å
Si ×1 at 0.3801 0.1885 0.0911; neighbours 2 Si at 2.36–2.41 Å, 3 Mg at 2.79–2.90 Å
Si ×1 at 0.0784 0.4167 0.0040; neighbours 3 Si at 2.36–2.41 Å, 3 Mg at 2.64–2.96 Å
Si ×1 at 0.7372 0.6854 0.0575; neighbours 4 Si at 2.36–2.43 Å, 2 Mg at 2.84–2.90 Å
Si ×1 at 0.1750 0.2595 0.5554; neighbours 2 Si at 2.37 Å, 7 Mg at 2.64–2.89 Å
Si ×1 at 0.2246 0.0184 0.4443; neighbours 2 Si at 2.37–2.46 Å, 7 Mg at 2.63–2.85 Å
Si ×1 at 0.4006 0.7391 0.1979; neighbours 4 Si at 2.36–2.64 Å, 2 Mg at 2.79–2.91 Å
Si ×1 at 0.5854 0.1378 0.7956; neighbours 3 Si at 2.43–2.47 Å, 4 Mg at 2.81–2.97 Å
Si ×1 at 0.1327 0.7410 0.6924; neighbours 3 Si at 2.48–2.54 Å, 6 Mg at 2.81–2.99 Å
Si ×1 at 0.9587 0.9428 0.1452; neighbours 4 Si at 2.38–2.64 Å, 3 Mg at 2.93–3.06 Å
Si ×1 at 0.2539 0.5240 0.3242; neighbours 2 Si at 2.36–2.47 Å, 7 Mg at 2.75–3.03 Å
Si ×1 at 0.5845 0.7680 0.7947; neighbours 4 Si at 2.42–2.54 Å, 3 Mg at 2.90–3.08 Å
Si ×1 at 0.1188 0.1106 0.7021; neighbours 4 Si at 2.38–2.48 Å, 5 Mg at 2.95–3.12 Å
Si ×1 at 0.2796 0.1648 0.2908; neighbours 2 Si at 2.46 Å, 6 Mg at 2.78–2.97 Å
Volume 197.9 Å³ per formula unit, formation energy 165 kJ/mol

MgSi2
Space group P-1 (No. 2), 12 atoms in the conventional cell
Cell: a = 3.662 Å, b = 5.864 Å, c = 11.218 Å, α = 75.71 °, β = 89.03 °, γ = 71.81 °
Mg ×2 at 0.0539 0.5008 0.6455; neighbours 8 Si at 2.74–3.10 Å, 1 Mg at 3.30 Å
Mg ×2 at 0.7408 0.0288 0.8711; neighbours 5 Si at 2.87–2.99 Å, 2 Mg at 3.36 Å
Si ×2 at 0.0471 0.4114 0.9117; neighbours 3 Si at 2.37–2.43 Å, 4 Mg at 2.90–2.99 Å
Si ×2 at 0.7183 0.1876 0.5803; neighbours 3 Si at 2.36–2.46 Å, 3 Mg at 2.74–3.01 Å
Si ×2 at 0.3521 0.9064 0.6188; neighbours 4 Si at 2.34–2.46 Å, 2 Mg at 2.86 Å
Si ×2 at 0.4256 0.6671 0.8231; neighbours 3 Si at 2.34–2.38 Å, 4 Mg at 2.87–3.10 Å
Volume 55.3 Å³ per formula unit, formation energy 42 kJ/mol

Mg5Si6
Space group P1 (No. 1), 22 atoms in the conventional cell
Cell: a = 4.304 Å, b = 7.351 Å, c = 12.794 Å, α = 96.23 °, β = 90.33 °, γ = 92.07 °
Mg ×1 at 0.4358 0.9869 0.0323; neighbours 3 Si at 2.77–2.82 Å, 8 Mg at 3.21–3.51 Å
Mg ×1 at 0.4291 0.9362 0.4744; neighbours 6 Si at 2.75–2.94 Å, 6 Mg at 3.25–3.46 Å
Mg ×1 at 0.9487 0.6543 0.3365; neighbours 7 Si at 2.69–3.07 Å, 4 Mg at 3.25–3.46 Å
Mg ×1 at 0.0479 0.5118 0.6972; neighbours 6 Si at 2.67–3.03 Å, 4 Mg at 2.97–3.52 Å
Mg ×1 at 0.9177 0.8194 0.8599; neighbours 5 Si at 2.73–2.97 Å, 6 Mg at 2.95–3.29 Å
Mg ×1 at 0.9503 0.2767 0.1669; neighbours 6 Si at 2.67–3.03 Å, 5 Mg at 3.25–3.38 Å
Mg ×1 at 0.9534 0.2671 0.4459; neighbours 7 Si at 2.72–3.05 Å, 5 Mg at 3.27–3.52 Å
Mg ×1 at 0.9669 0.0757 0.6650; neighbours 8 Si at 2.76–3.07 Å, 6 Mg at 3.19–3.40 Å
Mg ×1 at 0.9840 0.2610 0.9127; neighbours 7 Si at 2.72–3.14 Å, 7 Mg at 3.25–3.51 Å
Mg ×1 at 0.9203 0.6572 0.0607; neighbours 6 Si at 2.77–2.98 Å, 5 Mg at 2.95–3.32 Å
Si ×1 at 0.4796 0.3715 0.0393; neighbours 2 Si at 2.38–2.50 Å, 6 Mg at 2.72–2.92 Å
Si ×1 at 0.4104 0.5832 0.9018; neighbours 2 Si at 2.46–2.50 Å, 6 Mg at 2.83–3.03 Å
Si ×1 at 0.9307 0.7350 0.5504; neighbours 2 Si at 2.53–2.61 Å, 5 Mg at 2.68–2.88 Å
Si ×1 at 0.4490 0.5456 0.4873; neighbours 3 Si at 2.41–2.53 Å, 5 Mg at 2.90–3.07 Å
Si ×1 at 0.2206 0.0521 0.2873; neighbours 2 Si at 2.39–2.54 Å, 3 Mg at 2.67–2.78 Å
Si ×1 at 0.4411 0.0391 0.8211; neighbours 2 Si at 2.38–2.41 Å, 7 Mg at 2.73–3.05 Å
Si ×1 at 0.4522 0.2805 0.5829; neighbours 2 Si at 2.40 Å, 6 Mg at 2.75–2.97 Å
Si ×1 at 0.4909 0.3656 0.3191; neighbours 3 Si at 2.39–2.54 Å, 5 Mg at 2.73–3.03 Å
Si ×1 at 0.3928 0.5752 0.1934; neighbours 3 Si at 2.38–2.48 Å, 5 Mg at 2.69–3.01 Å
Si ×1 at 0.5527 0.3348 0.7687; neighbours 3 Si at 2.38–2.46 Å, 5 Mg at 2.67–3.14 Å
Si ×1 at 0.4720 0.7953 0.6805; neighbours 2 Si at 2.41–2.61 Å, 5 Mg at 2.75–3.07 Å
Si ×1 at 0.6538 0.8831 0.2202; neighbours 2 Si at 2.39–2.48 Å, 3 Mg at 2.71–2.77 Å
Volume 201.1 Å³ per formula unit, formation energy 105 kJ/mol

Mg4Si3
Space group P-1 (No. 2), 14 atoms in the conventional cell
Cell: a = 5.413 Å, b = 5.414 Å, c = 9.507 Å, α = 82.67 °, β = 76.11 °, γ = 75.83 °
Mg ×2 at 0.9202 0.5905 0.1505; neighbours 5 Si at 2.73–2.97 Å, 8 Mg at 3.00–3.52 Å
Mg ×2 at 0.2594 0.9319 0.6228; neighbours 7 Si at 2.75–3.08 Å, 7 Mg at 3.17–3.52 Å
Mg ×2 at 0.5204 0.2390 0.0813; neighbours 4 Si at 2.82–2.87 Å, 9 Mg at 3.03–3.51 Å
Mg ×2 at 0.6761 0.2489 0.7103; neighbours 5 Si at 2.74–2.86 Å, 8 Mg at 3.13–3.45 Å
Si ×2 at 0.9432 0.9275 0.8980; neighbours 1 Si at 2.44 Å, 8 Mg at 2.74–2.87 Å
Si ×2 at 0.2904 0.4434 0.5579; neighbours 2 Si at 2.38–2.46 Å, 6 Mg at 2.73–3.08 Å
Si ×2 at 0.8060 0.7359 0.6330; neighbours 1 Si at 2.38 Å, 7 Mg at 2.84–2.97 Å
Volume 130.8 Å³ per formula unit, formation energy -1 kJ/mol

Mg2Si3
Space group P-1 (No. 2), 20 atoms in the conventional cell
Cell: a = 5.776 Å, b = 6.094 Å, c = 11.612 Å, α = 82.92 °, β = 83.58 °, γ = 71.54 °
Mg ×2 at 0.2506 0.6271 0.7145; neighbours 5 Si at 2.60–2.88 Å, 3 Mg at 3.14–3.19 Å
Mg ×2 at 0.7444 0.0161 0.5048; neighbours 4 Si at 2.67–2.82 Å, 5 Mg at 2.89–3.27 Å
Mg ×2 at 0.5965 0.9251 0.2554; neighbours 5 Si at 2.71–3.06 Å, 5 Mg at 3.18–3.27 Å
Mg ×2 at 0.2015 0.0727 0.0664; neighbours 6 Si at 2.69–3.00 Å, 3 Mg at 3.19–3.50 Å
Si ×2 at 0.6656 0.5940 0.4783; neighbours 3 Si at 2.38–2.63 Å, 4 Mg at 2.67–3.06 Å
Si ×2 at 0.9112 0.4276 0.6376; neighbours 4 Si at 2.34–2.63 Å, 1 Mg at 2.88 Å
Si ×2 at 0.3124 0.3760 0.2028; neighbours 3 Si at 2.36–2.55 Å, 3 Mg at 2.75–2.84 Å
Si ×2 at 0.1802 0.6059 0.0299; neighbours 3 Si at 2.36–2.46 Å, 2 Mg at 2.69–2.97 Å
Si ×2 at 0.5483 0.6443 0.1020; neighbours 3 Si at 2.38–2.55 Å, 4 Mg at 2.66–3.00 Å
Si ×2 at 0.9373 0.0410 0.6997; neighbours 1 Si at 2.34 Å, 6 Mg at 2.60–3.01 Å
Volume 95.9 Å³ per formula unit, formation energy 52 kJ/mol

MgSi
Space group P1 (No. 1), 12 atoms in the conventional cell
Cell: a = 5.197 Å, b = 5.312 Å, c = 8.533 Å, α = 88.57 °, β = 88.55 °, γ = 73.76 °
Mg ×1 at 0.0295 0.6473 0.0494; neighbours 7 Si at 2.72–3.04 Å, 7 Mg at 3.26–3.52 Å
Mg ×1 at 0.7462 0.5887 0.6520; neighbours 6 Si at 2.73–2.88 Å, 4 Mg at 3.15–3.40 Å
Mg ×1 at 0.1050 0.9706 0.6930; neighbours 5 Si at 2.76–3.11 Å, 6 Mg at 3.13–3.52 Å
Mg ×1 at 0.5371 0.5681 0.2815; neighbours 6 Si at 2.70–3.04 Å, 7 Mg at 3.26–3.50 Å
Mg ×1 at 0.4302 0.0584 0.9898; neighbours 6 Si at 2.67–2.84 Å, 6 Mg at 3.19–3.50 Å
Mg ×1 at 0.1431 0.1655 0.3466; neighbours 6 Si at 2.69–3.03 Å, 6 Mg at 3.13–3.50 Å
Si ×1 at 0.6753 0.0257 0.2808; neighbours 3 Si at 2.37–2.57 Å, 6 Mg at 2.70–3.04 Å
Si ×1 at 0.5911 0.1293 0.5732; neighbours 2 Si at 2.43–2.57 Å, 5 Mg at 2.78–3.03 Å
Si ×1 at 0.5474 0.5413 0.9466; neighbours 2 Si at 2.39–2.44 Å, 6 Mg at 2.67–2.88 Å
Si ×1 at 0.8921 0.1847 0.0532; neighbours 2 Si at 2.39–2.47 Å, 6 Mg at 2.73–3.04 Å
Si ×1 at 0.0263 0.6857 0.3913; neighbours 1 Si at 2.37 Å, 7 Mg at 2.69–3.11 Å
Si ×1 at 0.2768 0.4347 0.7427; neighbours 2 Si at 2.43 Å, 6 Mg at 2.76–2.99 Å
Volume 37.7 Å³ per formula unit, formation energy 8 kJ/mol

Mg5Si6
Space group Cm (No. 8), 44 atoms in the conventional cell
Cell: a = 31.067 Å, b = 3.781 Å, c = 6.907 Å, β = 101.91 °
Mg ×2 at 0.0791 0.0000 0.9607; neighbours 4 Si at 2.71–2.93 Å, 8 Mg at 3.11–3.25 Å
Mg ×2 at 0.3731 0.5000 0.4919; neighbours 7 Si at 2.82–3.04 Å, 4 Mg at 3.08–3.47 Å
Mg ×2 at 0.4156 0.5000 0.9979; neighbours 8 Si at 2.86–3.05 Å, 4 Mg at 3.01–3.47 Å
Mg ×2 at 0.2436 0.0000 0.9349; neighbours 8 Si at 2.86–3.04 Å, 4 Mg at 3.23–3.26 Å
Mg ×2 at 0.1562 0.5000 0.8543; neighbours 8 Si at 2.77–3.08 Å, 4 Mg at 3.25 Å
Mg ×2 at 0.0029 0.5000 0.0745; neighbours 7 Si at 2.77–3.03 Å, 4 Mg at 3.25 Å
Mg ×2 at 0.3187 0.5000 0.8170; neighbours 4 Si at 2.67–2.96 Å, 6 Mg at 3.01–3.23 Å
Mg ×2 at 0.2886 0.0000 0.4596; neighbours 6 Si at 2.79–2.98 Å, 4 Mg at 3.10–3.21 Å
Mg ×2 at 0.1181 0.5000 0.3108; neighbours 8 Si at 2.76–2.90 Å, 3 Mg at 3.11–3.46 Å
Mg ×2 at 0.0413 0.5000 0.6100; neighbours 8 Si at 2.78–2.90 Å, 3 Mg at 3.11–3.46 Å
Si ×2 at 0.0533 0.0000 0.3128; neighbours 2 Si at 2.38–2.40 Å, 7 Mg at 2.71–2.87 Å
Si ×2 at 0.1070 0.0000 0.6127; neighbours 2 Si at 2.38 Å, 7 Mg at 2.72–2.89 Å
Si ×2 at 0.2995 0.5000 0.1761; neighbours 3 Si at 2.47–2.60 Å, 6 Mg at 2.67–2.86 Å
Si ×2 at 0.3546 0.0000 0.1390; neighbours 3 Si at 2.49–2.60 Å, 6 Mg at 2.96–3.04 Å
Si ×2 at 0.4881 0.5000 0.7599; neighbours 3 Si at 2.48–2.58 Å, 6 Mg at 2.84–3.05 Å
Si ×2 at 0.1717 0.0000 0.1637; neighbours 3 Si at 2.47–2.56 Å, 6 Mg at 2.82–2.99 Å
Si ×2 at 0.2284 0.5000 0.6077; neighbours 3 Si at 2.42–2.54 Å, 6 Mg at 2.88–3.08 Å
Si ×2 at 0.4305 0.0000 0.3443; neighbours 4 Si at 2.43–2.56 Å, 4 Mg at 2.92–3.01 Å
Si ×2 at 0.4805 0.5000 0.3815; neighbours 4 Si at 2.40–2.58 Å, 5 Mg at 2.90–3.03 Å
Si ×2 at 0.1788 0.0000 0.5396; neighbours 4 Si at 2.39–2.56 Å, 5 Mg at 2.90–3.07 Å
Si ×2 at 0.2239 0.5000 0.2360; neighbours 4 Si at 2.47–2.54 Å, 5 Mg at 2.95–3.01 Å
Si ×2 at 0.4353 0.0000 0.7187; neighbours 3 Si at 2.48–2.56 Å, 5 Mg at 2.86–2.92 Å
Volume 198.5 Å³ per formula unit, formation energy 111 kJ/mol